## Relaxed crystal structures (calculated, ±0.7 kcal/mol per atom)

### NaLaGdSbO6
Space group F-43m (No. 216), 40 atoms in the conventional cell
Cell: a = 8.273 Å
Na ×4 at 0.2500 0.7500 0.7500
La ×4 at 0.7500 0.7500 0.7500
Gd ×4 at 0.0000 0.5000 0.5000
Sb ×4 at 0.5000 0.5000 0.5000
O ×24 at 0.7352 0.5000 0.5000
Volume 141.6 Å³ per formula unit, formation energy -620 kcal/mol
Same arrangement of atoms: BaCaCeNbO6, BaPrEuNbO6, KCePrGeO6, SrPrYMnO6

### Ca3Ga2Ge3O12
Space group Ia-3d (No. 230), 160 atoms in the conventional cell
Cell: a = 12.207 Å
Ca ×24 at 0.5000 0.2500 0.8750
Ga ×16 at 0.5000 0.0000 0.0000
Ge ×24 at 0.5000 0.2500 0.6250
O ×96 at 0.5336 0.0504 0.8493
Volume 227.4 Å³ per formula unit, formation energy -1214 kcal/mol
Same arrangement of atoms: Ag2Ca3Ge3O12, Li3Y3Te2O12, Ca3Rh2Ge3O12, Li3Er3Te2O12

### Gd3AsO7
Space group P-1 (No. 2), 22 atoms in the conventional cell
Cell: a = 6.259 Å, b = 6.395 Å, c = 7.367 Å, α = 73.63 °, β = 89.99 °, γ = 80.98 °
Gd ×2 at 0.2563 0.4780 0.8750
Gd ×2 at 0.2418 0.5342 0.3685
Gd ×2 at 0.4588 0.0072 0.2533
As ×1 at 0.0000 0.0000 0.0000
As ×1 at 0.0000 0.0000 0.5000
O ×2 at 0.2790 0.9863 0.5388
O ×2 at 0.0665 0.7015 0.0425
O ×2 at 0.2770 0.0417 0.9603
O ×2 at 0.0307 0.6893 0.6020
O ×2 at 0.0831 0.9391 0.2650
O ×2 at 0.4261 0.3702 0.1646
O ×2 at 0.4287 0.3574 0.6482
Volume 139.5 Å³ per formula unit, formation energy -800 kcal/mol